# Relaxed crystal structures (calculated, ±3 kJ/mol per atom)

### Rb2LiAuCl6
Space group Fm-3m (No. 225), 40 atoms in the conventional cell
Cell: a = 9.940 Å
Rb ×8 at 0.7500 0.2500 0.2500; neighbours 12 Cl at 3.51 Å
Li ×4 at 0.5000 0.0000 0.0000; neighbours 6 Cl at 2.51 Å
Au ×4 at 0.5000 0.5000 0.0000; neighbours 6 Cl at 2.46 Å
Cl ×24 at 0.2479 0.0000 0.0000; neighbours 1 Au at 2.46 Å, 1 Li at 2.51 Å, 4 Rb at 3.51 Å
Volume 245.6 Å³ per formula unit, formation energy -1326 kJ/mol

### Rb2LuAuCl6
Space group Fm-3m (No. 225), 40 atoms in the conventional cell
Cell: a = 10.485 Å
Rb ×8 at 0.2500 0.2500 0.7500; neighbours 12 Cl at 3.71 Å
Lu ×4 at 0.5000 0.0000 0.5000; neighbours 6 Cl at 2.55 Å
Au ×4 at 0.0000 0.0000 0.5000; neighbours 6 Cl at 2.69 Å
Cl ×24 at 0.2437 0.0000 0.0000; neighbours 1 Lu at 2.55 Å, 1 Au at 2.69 Å, 4 Rb at 3.71 Å
Volume 288.2 Å³ per formula unit, formation energy -1859 kJ/mol

### MgAu4Se4Cl4O12
Space group P1 (No. 1), 25 atoms in the conventional cell
Cell: a = 4.440 Å, b = 9.940 Å, c = 10.452 Å, α = 73.02 °, β = 84.80 °, γ = 86.42 °
Mg ×1 at 0.5101 0.5867 0.7860; neighbours 2 O at 1.92–2.01 Å, 2 Cl at 2.42–2.54 Å
Au ×1 at 0.0542 0.4193 0.7675; neighbours 1 O at 2.09 Å, 1 Cl at 2.28 Å
Au ×1 at 0.0357 0.0259 0.0019; neighbours 4 O at 1.98–2.01 Å
Au ×1 at 0.9875 0.5769 0.1989; neighbours 3 O at 1.99–2.01 Å, 1 Cl at 2.25 Å
Au ×1 at 0.9550 0.9636 0.5167; neighbours 2 O at 1.97–1.99 Å, 2 Cl at 2.25–2.32 Å
Se ×1 at 0.8026 0.1484 0.7127; neighbours 3 O at 1.64–1.77 Å
Se ×1 at 0.2340 0.3144 0.0787; neighbours 3 O at 1.70–1.73 Å
Se ×1 at 0.6926 0.7930 0.9417; neighbours 3 O at 1.67–1.74 Å
Se ×1 at 0.2845 0.8351 0.2787; neighbours 3 O at 1.71–1.72 Å
Cl ×1 at 0.3294 0.4564 0.3406; neighbours 1 Au at 2.25 Å
Cl ×1 at 0.7274 0.4991 0.6034; neighbours 1 Au at 2.28 Å, 1 Mg at 2.42 Å
Cl ×1 at 0.3071 0.7828 0.5950; neighbours 1 Au at 2.32 Å, 1 Mg at 2.54 Å
Cl ×1 at 0.6375 0.1443 0.4241; neighbours 1 Au at 2.25 Å
O ×1 at 0.6984 0.0977 0.8856; neighbours 1 Se at 1.75 Å, 1 Au at 1.98 Å
O ×1 at 0.6336 0.6753 0.0981; neighbours 1 Se at 1.72 Å, 1 Au at 2.01 Å
O ×1 at 0.1630 0.1767 0.7104; neighbours 1 Se at 1.64 Å
O ×1 at 0.0510 0.8449 0.9578; neighbours 1 Se at 1.74 Å, 1 Au at 1.98 Å
O ×1 at 0.7966 0.6812 0.8522; neighbours 1 Se at 1.67 Å, 1 Mg at 1.92 Å
O ×1 at 0.9836 0.2107 0.0432; neighbours 1 Se at 1.70 Å, 1 Au at 2.00 Å
O ×1 at 0.3456 0.4109 0.9166; neighbours 1 Se at 1.73 Å, 1 Mg at 2.01 Å, 1 Au at 2.09 Å
O ×1 at 0.9746 0.7445 0.2665; neighbours 1 Se at 1.72 Å, 1 Au at 1.99 Å
O ×1 at 0.8134 0.9757 0.6971; neighbours 1 Se at 1.77 Å, 1 Au at 1.97 Å
O ×1 at 0.9444 0.4187 0.1210; neighbours 1 Se at 1.71 Å, 1 Au at 2.00 Å
O ×1 at 0.3705 0.9429 0.1209; neighbours 1 Se at 1.71 Å, 1 Au at 2.01 Å
O ×1 at 0.0704 0.9621 0.3286; neighbours 1 Se at 1.71 Å, 1 Au at 1.99 Å
Volume 439.0 Å³ per formula unit, formation energy -1630 kJ/mol

### MgAu4Se4Cl4O12
Space group P1 (No. 1), 25 atoms in the conventional cell
Cell: a = 5.051 Å, b = 9.577 Å, c = 10.391 Å, α = 97.41 °, β = 90.13 °, γ = 98.41 °
Mg ×1 at 0.3399 0.7356 0.9895; neighbours 4 O at 1.88–2.17 Å, 1 Cl at 2.58 Å
Au ×1 at 0.9088 0.5677 0.7766; neighbours 2 O at 2.00–2.03 Å, 2 Cl at 2.52 Å
Au ×1 at 0.9875 0.9922 0.9949; neighbours 4 O at 2.04–2.23 Å
Au ×1 at 0.0303 0.4056 0.1626; neighbours 3 O at 1.97–1.99 Å, 1 Cl at 2.27 Å
Au ×1 at 0.0239 0.0067 0.4990; neighbours 2 O at 1.97–1.99 Å, 2 Cl at 2.27–2.29 Å
Se ×1 at 0.2598 0.8526 0.7111; neighbours 3 O at 1.71 Å
Se ×1 at 0.8955 0.7282 0.1706; neighbours 3 O at 1.64–1.76 Å
Se ×1 at 0.0771 0.2801 0.8637; neighbours 3 O at 1.69–1.73 Å
Se ×1 at 0.7249 0.1208 0.2590; neighbours 3 O at 1.67–1.74 Å
Cl ×1 at 0.7794 0.4760 0.3332; neighbours 1 Au at 2.27 Å
Cl ×1 at 0.4100 0.5684 0.7807; neighbours 2 Au at 2.52 Å, 1 Mg at 2.58 Å
Cl ×1 at 0.7810 0.1808 0.5723; neighbours 1 Au at 2.27 Å
Cl ×1 at 0.2838 0.8394 0.4196; neighbours 1 Au at 2.29 Å
O ×1 at 0.2937 0.8921 0.8762; neighbours 1 Se at 1.71 Å, 1 Mg at 2.06 Å, 1 Au at 2.23 Å
O ×1 at 0.2429 0.3415 0.0107; neighbours 1 Se at 1.73 Å, 1 Au at 1.99 Å
O ×1 at 0.9495 0.7514 0.6963; neighbours 1 Se at 1.71 Å, 1 Au at 2.03 Å
O ×1 at 0.8545 0.1407 0.8968; neighbours 1 Se at 1.69 Å, 1 Au at 2.04 Å
O ×1 at 0.8388 0.3900 0.8616; neighbours 1 Se at 1.71 Å, 1 Au at 2.00 Å
O ×1 at 0.1243 0.8525 0.1096; neighbours 1 Se at 1.72 Å, 1 Mg at 2.00 Å, 1 Au at 2.09 Å
O ×1 at 0.6678 0.6992 0.0533; neighbours 1 Se at 1.64 Å, 1 Mg at 1.88 Å
O ×1 at 0.0276 0.2190 0.2233; neighbours 1 Se at 1.74 Å, 1 Au at 1.97 Å
O ×1 at 0.1643 0.0100 0.6789; neighbours 1 Se at 1.72 Å, 1 Au at 1.99 Å
O ×1 at 0.0924 0.5992 0.1071; neighbours 1 Se at 1.76 Å, 1 Au at 1.99 Å, 1 Mg at 2.17 Å
O ×1 at 0.6449 0.0263 0.1145; neighbours 1 Se at 1.67 Å, 1 Au at 2.17 Å
O ×1 at 0.8753 0.9926 0.3215; neighbours 1 Se at 1.73 Å, 1 Au at 1.97 Å
Volume 493.0 Å³ per formula unit, formation energy -1636 kJ/mol

* * *

# Relaxed crystal structure (±0.03 eV per atom)

MgAu4Se4Cl4O12
Space group P1 (No. 1), 25 atoms in the conventional cell
Cell: a = 4.377 Å, b = 9.541 Å, c = 10.626 Å, α = 84.95 °, β = 89.70 °, γ = 89.00 °
Mg ×1 at 0.8180 0.6457 0.0629
Au ×1 at 0.9093 0.4874 0.4064
Au ×1 at 0.0108 0.0228 0.9998
Au ×1 at 0.9946 0.4202 0.8088
Au ×1 at 0.0705 0.9871 0.4942
Se ×1 at 0.7038 0.8889 0.2564
Se ×1 at 0.2319 0.7349 0.8715
Se ×1 at 0.7331 0.3079 0.0790
Se ×1 at 0.3228 0.1333 0.7352
Cl ×1 at 0.3592 0.4971 0.6696
Cl ×1 at 0.4102 0.5253 0.3497
Cl ×1 at 0.3779 0.1738 0.4435
Cl ×1 at 0.7653 0.7999 0.5473
O ×1 at 0.6559 0.9934 0.1155
O ×1 at 0.6456 0.3540 0.9220
O ×1 at 0.8868 0.7506 0.2087
O ×1 at 0.0680 0.2095 0.0594
O ×1 at 0.9052 0.4491 0.1199
O ×1 at 0.9429 0.8357 0.9352
O ×1 at 0.3826 0.6712 0.0079
O ×1 at 0.9902 0.2294 0.7497
O ×1 at 0.0099 0.9793 0.3108
O ×1 at 0.9417 0.6110 0.8667
O ×1 at 0.3712 0.0558 0.8848
O ×1 at 0.1452 0.9931 0.6785
Volume 442.0 Å³ per formula unit, formation energy -18.49 eV per formula unit